Crystal structure (computed, machine-learned potential, ±1.2 kcal/mol per atom)

### CsFeH12PO10
Space group Imm2 (No. 44), 50 atoms in the conventional cell
Cell: a = 7.083 Å, b = 7.103 Å, c = 10.059 Å
Cs ×2 at 0.0000 0.0000 0.7494; neighbours 12 O at 3.56–3.59 Å
Fe ×2 at 0.5000 0.0000 0.5003; neighbours 6 O at 2.11 Å
P ×2 at 0.0000 0.0000 0.2496; neighbours 4 O at 1.54 Å
H ×4 at 0.5000 0.8843 0.7642; neighbours 1 O at 0.99 Å
H ×8 at 0.2074 0.1775 0.0578; neighbours 1 O at 0.99 Å
H ×4 at 0.3841 0.0000 0.2361; neighbours 1 O at 0.99 Å
H ×8 at 0.6771 0.7068 0.9422; neighbours 1 O at 0.99 Å
O ×2 at 0.5000 0.0000 0.7099; neighbours 2 H at 0.99 Å, 1 Fe at 2.11 Å, 2 Cs at 3.56 Å
O ×8 at 0.2111 0.2903 0.0006; neighbours 2 H at 0.99 Å, 1 Fe at 2.11 Å, 2 Cs at 3.56–3.59 Å
O ×2 at 0.5000 0.0000 0.2906; neighbours 2 H at 0.99 Å, 1 Fe at 2.11 Å, 2 Cs at 3.58 Å
O ×4 at 0.5000 0.3228 0.8380; neighbours 1 P at 1.54 Å
O ×4 at 0.8223 0.0000 0.1611; neighbours 1 P at 1.54 Å
Volume 253.0 Å³ per formula unit, formation energy -844 kcal/mol